Relaxed crystal structures (calculated, ±0.05 eV/atom)

### UP4O12
Space group P-1 (No. 2), 34 atoms in the conventional cell
Cell: a = 8.242 Å, b = 8.244 Å, c = 8.697 Å, α = 117.99 °, β = 118.04 °, γ = 90.01 °
U ×2; neighbours 8 O at 2.33 Å
P ×2; neighbours 4 O at 1.48–1.59 Å
P ×2; neighbours 4 O at 1.48–1.59 Å
P ×2; neighbours 4 O at 1.48–1.59 Å
P ×2; neighbours 4 O at 1.48–1.59 Å
O ×2; neighbours 2 P at 1.59 Å
O ×2; neighbours 1 P at 1.48 Å, 1 U at 2.34 Å
O ×2; neighbours 2 P at 1.59 Å
O ×2; neighbours 1 P at 1.48 Å, 1 U at 2.34 Å
O ×2; neighbours 1 P at 1.48 Å, 1 U at 2.33 Å
O ×2; neighbours 2 P at 1.57 Å
O ×2; neighbours 1 P at 1.48 Å, 1 U at 2.33 Å
O ×2; neighbours 1 P at 1.48 Å, 1 U at 2.33 Å
O ×2; neighbours 1 P at 1.48 Å, 1 U at 2.34 Å
O ×2; neighbours 2 P at 1.57 Å
O ×2; neighbours 1 P at 1.48 Å, 1 U at 2.34 Å
O ×2; neighbours 1 P at 1.48 Å, 1 U at 2.34 Å
Volume 220.9 Å³ per formula unit, formation energy -2.701 eV/atom

---

### Li5Cu6P8O28
Space group P-1 (No. 2), 47 atoms in the conventional cell
Cell: a = 6.169 Å, b = 8.248 Å, c = 10.113 Å, α = 104.92 °, β = 90.23 °, γ = 92.84 °
Li ×2; neighbours 5 O at 1.96–2.31 Å
Li ×2; neighbours 5 O at 1.86–2.41 Å
Li ×1; neighbours 6 O at 2.01–2.24 Å
Cu ×1; neighbours 4 O at 1.99–2.35 Å
Cu ×2; neighbours 5 O at 1.93–2.25 Å
Cu ×2; neighbours 6 O at 1.93–2.45 Å
Cu ×1; neighbours 6 O at 1.94–2.33 Å
P ×2; neighbours 4 O at 1.51–1.58 Å
P ×2; neighbours 4 O at 1.50–1.62 Å
P ×2; neighbours 4 O at 1.50–1.62 Å
P ×2; neighbours 4 O at 1.49–1.60 Å
O ×2; neighbours 1 P at 1.51 Å, 1 Cu at 1.93 Å, 1 Li at 2.16 Å
O ×2; neighbours 1 P at 1.52 Å, 1 Cu at 2.02 Å, 2 Li at 2.12–2.31 Å
O ×2; neighbours 1 P at 1.50 Å, 2 Li at 1.86–2.19 Å
O ×2; neighbours 2 P at 1.58–1.62 Å
O ×2; neighbours 1 P at 1.52 Å, 1 Cu at 1.97 Å, 2 Li at 2.04–2.41 Å
O ×2; neighbours 1 P at 1.50 Å, 1 Cu at 1.99 Å, 1 Li at 2.01 Å
O ×2; neighbours 1 P at 1.52 Å, 2 Cu at 1.94–2.35 Å, 1 Li at 2.24 Å
O ×2; neighbours 1 P at 1.49 Å, 1 Li at 1.96 Å, 1 Cu at 2.25 Å
O ×2; neighbours 1 P at 1.52 Å, 2 Cu at 1.94–2.45 Å
O ×2; neighbours 1 P at 1.52 Å, 1 Cu at 1.93 Å, 1 Li at 2.02 Å
O ×2; neighbours 1 P at 1.54 Å, 2 Cu at 1.99 Å
O ×2; neighbours 1 P at 1.54 Å, 2 Cu at 1.95–2.33 Å, 1 Li at 2.00 Å
O ×2; neighbours 1 P at 1.52 Å, 2 Cu at 1.98–2.36 Å
O ×2; neighbours 2 P at 1.60–1.62 Å, 1 Li at 2.01 Å
Volume 496.5 Å³ per formula unit, formation energy -2.174 eV/atom

---

### Li4Bi3O8
Space group P-1 (No. 2), 30 atoms in the conventional cell
Cell: a = 4.201 Å, b = 6.429 Å, c = 13.906 Å, α = 93.22 °, β = 90.09 °, γ = 90.24 °
Li ×2; neighbours 5 O at 1.92–2.20 Å
Li ×2; neighbours 4 O at 1.90–2.19 Å
Li ×2; neighbours 4 O at 1.91–2.15 Å
Li ×2; neighbours 5 O at 2.00–2.28 Å
Bi ×2; neighbours 6 O at 2.12–2.75 Å
Bi ×2; neighbours 6 O at 1.99–2.41 Å
Bi ×2; neighbours 6 O at 2.15–2.88 Å
O ×2; neighbours 1 Li at 2.02 Å, 3 Bi at 2.13–2.75 Å
O ×2; neighbours 1 Li at 2.04 Å, 2 Bi at 2.12–2.27 Å
O ×2; neighbours 4 Li at 1.90–2.13 Å, 1 Bi at 1.99 Å
O ×2; neighbours 3 Li at 1.92–2.19 Å, 2 Bi at 2.01–2.65 Å
O ×2; neighbours 1 Li at 1.99 Å, 3 Bi at 2.20–2.88 Å
O ×2; neighbours 3 Li at 1.96–2.15 Å, 2 Bi at 2.01–2.60 Å
O ×2; neighbours 3 Bi at 2.13–2.41 Å, 2 Li at 2.20–2.28 Å
O ×2; neighbours 3 Li at 1.91–2.15 Å, 2 Bi at 2.15–2.23 Å
Volume 187.5 Å³ per formula unit, formation energy -1.451 eV/atom

---

### MgPm2S4
Space group P2_1/c (No. 14), 28 atoms in the conventional cell
Cell: a = 7.074 Å, b = 8.464 Å, c = 11.759 Å, β = 111.62 °
Pm ×4; neighbours 7 S at 2.78–3.15 Å
Pm ×4; neighbours 7 S at 2.76–3.36 Å
Mg ×4; neighbours 4 S at 2.35–2.47 Å
S ×4; neighbours 1 Mg at 2.40 Å, 4 Pm at 2.83–3.36 Å
S ×4; neighbours 1 Mg at 2.47 Å, 4 Pm at 2.80–3.15 Å
S ×4; neighbours 1 Mg at 2.35 Å, 3 Pm at 2.76–2.84 Å
S ×4; neighbours 1 Mg at 2.43 Å, 3 Pm at 2.77–2.91 Å
Volume 163.6 Å³ per formula unit, formation energy -2.140 eV/atom

---

### La2NiGa10
Space group I4/mmm (No. 139), 26 atoms in the conventional cell
Cell: a = 4.312 Å, c = 26.234 Å
La ×4; neighbours 16 Ga at 3.23–3.53 Å, 1 Ni at 3.77 Å, 4 La at 4.31 Å
Ga ×4; neighbours 8 Ga at 2.58–3.05 Å, 4 La at 3.53 Å
Ga ×8; neighbours 2 Ni at 2.50 Å, 7 Ga at 2.54–3.05 Å, 2 La at 3.30 Å
Ga ×4; neighbours 5 Ga at 2.42–2.59 Å, 4 La at 3.23 Å
Ga ×4; neighbours 5 Ga at 2.42–2.58 Å, 4 La at 3.34 Å
Ni ×2; neighbours 8 Ga at 2.50 Å, 2 La at 3.77 Å
Volume 243.9 Å³ per formula unit, formation energy -0.550 eV/atom
Same arrangement of atoms: Ce2NiGa10

---

### CaSnS3
Space group P2_1/c (No. 14), 60 atoms in the conventional cell
Cell: a = 8.775 Å, b = 6.886 Å, c = 24.532 Å, β = 103.40 °
Ca ×4; neighbours 7 S at 2.79–2.91 Å
Ca ×4; neighbours 8 S at 2.79–3.10 Å
Ca ×4; neighbours 7 S at 2.78–3.04 Å
Sn ×4; neighbours 5 S at 2.43–2.69 Å
Sn ×4; neighbours 3 S at 2.52–2.74 Å
Sn ×4; neighbours 5 S at 2.63–2.98 Å
S ×4; neighbours 3 Sn at 2.46–2.98 Å, 1 Ca at 2.84 Å
S ×4; neighbours 2 Sn at 2.45–2.74 Å, 2 Ca at 2.79–2.87 Å
S ×4; neighbours 2 Sn at 2.52–2.69 Å, 2 Ca at 2.86–2.91 Å
S ×4; neighbours 1 S at 2.09 Å, 3 Ca at 2.78–2.80 Å
S ×4; neighbours 1 Sn at 2.43 Å, 3 Ca at 2.84–2.88 Å
S ×4; neighbours 2 Sn at 2.56–2.73 Å, 2 Ca at 2.82–2.86 Å
S ×4; neighbours 1 S at 2.13 Å, 1 Sn at 2.76 Å, 3 Ca at 2.84–3.01 Å
S ×4; neighbours 1 S at 2.13 Å, 1 Sn at 2.69 Å, 3 Ca at 2.79–3.04 Å
S ×4; neighbours 1 S at 2.09 Å, 1 Sn at 2.63 Å, 3 Ca at 2.82–3.10 Å
Volume 120.2 Å³ per formula unit, formation energy -1.074 eV/atom